# Crystal structures (computed, from a machine-learned potential, ±0.05 eV/atom)

MgPrPd
Space group P-62m (No. 189), 9 atoms in the conventional cell
Cell: a = 7.591 Å, c = 4.079 Å
Pr ×3 at 0.4159 0.4159 0.5000
Mg ×3 at 0.7613 0.7613 0.0000
Pd ×2 at 0.6667 0.3333 0.0000
Pd ×1 at 0.0000 0.0000 0.5000
Volume 67.9 Å³ per formula unit, formation energy -0.658 eV/atom

---

Mg2PdPt
Space group Fm-3m (No. 225), 16 atoms in the conventional cell
Cell: a = 6.250 Å
Mg ×8 at 0.7500 0.7500 0.7500
Pd ×4 at 0.5000 0.0000 0.5000
Pt ×4 at 0.5000 0.5000 0.5000
Volume 61.0 Å³ per formula unit, formation energy -0.773 eV/atom

---

Mg2RhPd
Space group Fm-3m (No. 225), 16 atoms in the conventional cell
Cell: a = 6.195 Å
Mg ×8 at 0.7500 0.2500 0.7500
Pd ×4 at 0.0000 0.5000 0.5000
Rh ×4 at 0.0000 0.5000 0.0000
Volume 59.4 Å³ per formula unit, formation energy -0.617 eV/atom

---

MgPdSb
Space group F-43m (No. 216), 12 atoms in the conventional cell
Cell: a = 6.239 Å
Mg ×4 at 0.2500 0.2500 0.7500
Sb ×4 at 0.2500 0.7500 0.7500
Pd ×4 at 0.0000 0.0000 0.0000
Volume 60.7 Å³ per formula unit, formation energy -0.677 eV/atom

# Crystal structure (±0.05 eV per atom)

### MgPd2Si
Space group Cm (No. 8), 8 atoms in the conventional cell
Cell: a = 9.102 Å, b = 3.043 Å, c = 4.331 Å, β = 106.39 °
Mg ×2 at 0.0027 0.0000 0.9529; neighbours 7 Pd at 2.57–2.69 Å, 4 Si at 2.87–3.08 Å, 2 Mg at 3.04 Å
Si ×2 at 0.7593 0.0000 0.3232; neighbours 7 Pd at 2.48–2.74 Å, 4 Mg at 2.87–3.08 Å
Pd ×2 at 0.7540 0.5000 0.7932; neighbours 4 Si at 2.55–2.74 Å, 3 Mg at 2.57–2.65 Å, 6 Pd at 2.94–3.04 Å
Pd ×2 at 0.9838 0.5000 0.4308; neighbours 3 Si at 2.48–2.68 Å, 4 Mg at 2.61–2.69 Å, 6 Pd at 2.94–3.04 Å
Volume 57.5 Å³ per formula unit, formation energy -2.49 eV per formula unit